Relaxed crystal structures (calculated, ±0.7 kcal/mol per atom)

Pr3Fe5O12
Space group Ia-3d (No. 230), 160 atoms in the conventional cell
Cell: a = 12.584 Å
Pr ×24 at 0.5000 0.7500 0.1250; neighbours 8 O at 2.41–2.52 Å
Fe ×16 at 0.7500 0.2500 0.7500; neighbours 6 O at 2.03 Å
Fe ×24 at 0.5000 0.2500 0.6250; neighbours 4 O at 1.87 Å
O ×96 at 0.1007 0.8035 0.2208; neighbours 2 Fe at 1.87–2.03 Å, 2 Pr at 2.41–2.52 Å
Volume 249.1 Å³ per formula unit, formation energy −1171 kcal/mol
Same arrangement of atoms: Tb3Al5O12, Dy3Fe5O12, Sm3Al5O12, Y3Fe5O12

---

CoMo2S4
Space group C2/c (No. 15), 56 atoms in the conventional cell
Cell: a = 11.730 Å, b = 6.520 Å, c = 12.760 Å, β = 115.06 °
Co ×8 at 0.2578 0.8761 0.2520; neighbours 6 S at 2.35–2.48 Å
Mo ×8 at 0.4014 0.3978 0.5064; neighbours 6 S at 2.36–2.55 Å, 2 Mo at 2.73–2.83 Å
Mo ×8 at 0.0908 0.6474 0.4918; neighbours 6 S at 2.35–2.58 Å, 1 Mo at 2.83 Å
S ×8 at 0.9622 0.8796 0.3498; neighbours 1 Co at 2.35 Å, 3 Mo at 2.35–2.39 Å
S ×8 at 0.2542 0.3791 0.6066; neighbours 2 Co at 2.46–2.48 Å, 3 Mo at 2.54 Å
S ×8 at 0.2662 0.8687 0.6153; neighbours 2 Co at 2.43 Å, 3 Mo at 2.45–2.58 Å
S ×8 at 0.9808 0.3715 0.3612; neighbours 3 Mo at 2.36–2.42 Å, 1 Co at 2.39 Å
Volume 110.5 Å³ per formula unit, formation energy −120 kcal/mol

---

CrMoO3
Space group R3 (No. 146), 15 atoms in the conventional cell
Cell: a = 4.592 Å, c = 8.020 Å
Cr ×3 at 0.6667 0.3333 0.5085; neighbours 6 O at 1.99–2.04 Å, 3 Mo at 2.66 Å
Mo ×3 at 0.6667 0.3333 0.1569; neighbours 6 O at 2.03–2.05 Å, 3 Cr at 2.66 Å
O ×9 at 0.3434 0.3504 0.6670; neighbours 2 Cr at 1.99–2.04 Å, 2 Mo at 2.03–2.05 Å
Volume 48.8 Å³ per formula unit, formation energy −195 kcal/mol